Relaxed crystal structures (computed, ±1.2 kcal/mol per atom)

### K3Sr
Space group Fm-3m (No. 225), 16 atoms in the conventional cell
Cell: a = 10.175 Å
K ×8; neighbours 4 Sr at 4.41 Å, 4 K at 4.41 Å
K ×4; neighbours 8 K at 4.41 Å
Sr ×4; neighbours 8 K at 4.41 Å
Volume 263.3 Å³ per formula unit, formation energy 10 kcal/mol
Same arrangement of atoms: LiHg3, CdTl3, MgTl3, ZnSn3

### Ca2MoN3
Space group P-1 (No. 2), 24 atoms in the conventional cell
Cell: a = 5.488 Å, b = 5.954 Å, c = 12.067 Å, α = 85.49 °, β = 83.62 °, γ = 62.98 °
Ca ×2; neighbours 7 N at 2.47–3.03 Å
Ca ×2; neighbours 7 N at 2.44–3.12 Å
Ca ×2; neighbours 7 N at 2.42–3.08 Å
Ca ×2; neighbours 7 N at 2.38–3.01 Å
Mo ×2; neighbours 4 N at 1.85–1.98 Å
Mo ×2; neighbours 4 N at 1.82–2.08 Å
N ×2; neighbours 2 Mo at 1.98–2.08 Å, 4 Ca at 2.42–3.01 Å
N ×2; neighbours 1 Mo at 1.85 Å, 5 Ca at 2.46–3.12 Å
N ×2; neighbours 1 Mo at 1.87 Å, 5 Ca at 2.38–3.03 Å
N ×2; neighbours 1 Mo at 1.82 Å, 5 Ca at 2.47–2.84 Å
N ×2; neighbours 1 Mo at 1.87 Å, 5 Ca at 2.44–3.08 Å
N ×2; neighbours 2 Mo at 1.89–2.02 Å, 4 Ca at 2.61–2.74 Å
Volume 87.2 Å³ per formula unit, formation energy −121 kcal/mol

### Li6V3P8O29
Space group Cc (No. 9), 184 atoms in the conventional cell
Cell: a = 16.691 Å, b = 9.589 Å, c = 13.869 Å, β = 90.92 °
Li ×4; neighbours 4 O at 1.86–2.12 Å
Li ×4; neighbours 4 O at 1.94–2.27 Å
Li ×4; neighbours 4 O at 1.84–2.21 Å
Li ×4; neighbours 4 O at 1.80–2.29 Å
Li ×4; neighbours 4 O at 1.95–2.07 Å
Li ×4; neighbours 4 O at 1.94–2.07 Å
V ×4; neighbours 6 O at 1.79–2.08 Å
V ×4; neighbours 6 O at 1.78–1.99 Å
V ×4; neighbours 6 O at 1.77–2.00 Å
P ×4; neighbours 4 O at 1.49–1.58 Å
P ×4; neighbours 4 O at 1.49–1.58 Å
P ×4; neighbours 4 O at 1.48–1.57 Å
P ×4; neighbours 4 O at 1.47–1.61 Å
P ×4; neighbours 4 O at 1.49–1.57 Å
P ×4; neighbours 4 O at 1.49–1.59 Å
P ×4; neighbours 4 O at 1.47–1.58 Å
P ×4; neighbours 4 O at 1.49–1.61 Å
O ×4; neighbours 1 P at 1.49 Å, 2 Li at 1.89–1.94 Å
O ×4; neighbours 1 P at 1.51 Å, 1 V at 1.93 Å
O ×4; neighbours 1 P at 1.54 Å, 1 V at 1.93 Å, 1 Li at 2.10 Å
O ×4; neighbours 1 P at 1.55 Å, 1 V at 1.99 Å, 1 Li at 2.12 Å
O ×4; neighbours 1 P at 1.54 Å, 1 V at 1.92 Å, 1 Li at 2.21 Å
O ×4; neighbours 1 P at 1.49 Å, 2 Li at 1.88–1.94 Å
O ×4; neighbours 1 P at 1.53 Å, 1 V at 2.00 Å, 1 Li at 2.07 Å
O ×4; neighbours 1 P at 1.57 Å, 1 V at 1.87 Å, 1 Li at 2.27 Å
O ×4; neighbours 1 P at 1.48 Å, 1 Li at 1.84 Å
O ×4; neighbours 1 P at 1.56 Å, 1 V at 1.86 Å
O ×4; neighbours 1 P at 1.54 Å, 1 V at 1.95 Å, 1 Li at 2.03 Å
O ×4; neighbours 2 P at 1.57–1.61 Å
O ×4; neighbours 1 P at 1.49 Å, 2 Li at 1.94 Å
O ×4; neighbours 1 P at 1.47 Å, 1 Li at 1.80 Å
O ×4; neighbours 1 P at 1.54 Å, 1 V at 1.98 Å, 1 Li at 2.05 Å
O ×4; neighbours 1 P at 1.53 Å, 1 V at 1.90 Å, 1 Li at 2.29 Å
O ×4; neighbours 2 P at 1.58 Å
O ×4; neighbours 1 P at 1.49 Å, 2 Li at 1.86–1.96 Å
O ×4; neighbours 1 P at 1.51 Å, 1 Li at 1.96 Å, 1 V at 1.98 Å
O ×4; neighbours 1 P at 1.55 Å, 1 V at 1.79 Å
O ×4; neighbours 1 P at 1.52 Å, 1 Li at 2.07 Å, 1 V at 2.08 Å
O ×4; neighbours 1 P at 1.58 Å, 1 V at 1.78 Å
O ×4; neighbours 1 P at 1.51 Å, 1 V at 1.92 Å
O ×4; neighbours 1 P at 1.47 Å, 1 Li at 2.04 Å
O ×4; neighbours 1 P at 1.52 Å, 1 V at 1.90 Å
O ×4; neighbours 1 P at 1.57 Å, 1 V at 1.77 Å
O ×4; neighbours 1 P at 1.53 Å, 1 Li at 1.96 Å, 1 V at 1.99 Å
O ×4; neighbours 1 P at 1.49 Å, 2 Li at 1.95–1.97 Å
O ×4; neighbours 2 P at 1.58–1.61 Å
Volume 554.9 Å³ per formula unit, formation energy −2688 kcal/mol

### Li2Co2FeO6
Space group Cmce (No. 64), 44 atoms in the conventional cell
Cell: a = 8.543 Å, b = 4.862 Å, c = 9.830 Å
Li ×8; neighbours 4 O at 1.96–1.99 Å
Fe ×4; neighbours 6 O at 1.86–2.00 Å
Co ×8; neighbours 6 O at 1.90–1.92 Å
O ×8; neighbours 1 Fe at 1.86 Å, 2 Co at 1.90 Å
O ×16; neighbours 2 Co at 1.90–1.92 Å, 2 Li at 1.96–1.99 Å, 1 Fe at 2.00 Å
Volume 102.1 Å³ per formula unit, formation energy −399 kcal/mol

### TmAl2Ge2
Space group P-3m1 (No. 164), 5 atoms in the conventional cell
Cell: a = 4.214 Å, c = 6.525 Å
Tm ×1; neighbours 6 Ge at 2.94 Å, 6 Al at 3.36 Å, 6 Tm at 4.21 Å
Al ×2; neighbours 4 Ge at 2.52–2.56 Å, 3 Tm at 3.36 Å
Ge ×2; neighbours 4 Al at 2.52–2.56 Å, 3 Tm at 2.94 Å
Volume 100.3 Å³ per formula unit, formation energy −52 kcal/mol
Same arrangement of atoms: CeAl2Si2, SmAl2Si2, TbAl2Ge2, PrAl2Ge2

### MgCo2Ni4S8
Space group C2/m (No. 12), 30 atoms in the conventional cell
Cell: a = 11.516 Å, b = 6.656 Å, c = 6.879 Å, β = 123.53 °
Mg ×2; neighbours 6 S at 2.52 Å
Co ×2; neighbours 6 S at 2.23–2.32 Å
Co ×2; neighbours 6 S at 2.27 Å
Ni ×4; neighbours 4 S at 2.15–2.29 Å
Ni ×4; neighbours 6 S at 2.25–2.37 Å
S ×4; neighbours 3 Ni at 2.15–2.25 Å, 1 Co at 2.23 Å
S ×4; neighbours 3 Ni at 2.26–2.37 Å, 1 Co at 2.28 Å, 1 Mg at 2.53 Å
S ×8; neighbours 2 Co at 2.27–2.32 Å, 2 Ni at 2.29–2.36 Å, 1 Mg at 2.52 Å
Volume 219.8 Å³ per formula unit, formation energy −190 kcal/mol